## Crystal structure (computed, ±5 kJ/mol per atom)

YIrGe2
Space group Immm (No. 71), 32 atoms in the conventional cell
Cell: a = 4.243 Å, b = 8.780 Å, c = 15.947 Å
Y ×4 at 0.0000 0.5000 0.2943
Y ×4 at 0.0000 0.2596 0.5000
Ge ×4 at 0.0000 0.0000 0.0768
Ge ×8 at 0.0000 0.1532 0.2992
Ge ×4 at 0.5000 0.0000 0.4217
Ir ×8 at 0.0000 0.2505 0.1456
Volume 74.3 Å³ per formula unit, formation energy -334 kJ/mol


## Crystal structures (±0.05 eV/atom)

### LiLuPd2
Space group Fm-3m (No. 225), 16 atoms in the conventional cell
Cell: a = 6.459 Å
Li ×4 at 0.0000 0.5000 0.0000
Lu ×4 at 0.5000 0.5000 0.0000
Pd ×8 at 0.2500 0.2500 0.2500
Volume 67.4 Å³ per formula unit, formation energy -0.704 eV/atom

### Rb3Ta
Space group Fm-3m (No. 225), 16 atoms in the conventional cell
Cell: a = 9.432 Å
Rb ×8 at 0.2500 0.7500 0.7500
Rb ×4 at 0.5000 0.0000 0.0000
Ta ×4 at 0.0000 0.0000 0.0000
Volume 209.8 Å³ per formula unit, formation energy 1.480 eV/atom

### LiPdGaF6
Space group P-31c (No. 163), 18 atoms in the conventional cell
Cell: a = 5.022 Å, c = 9.196 Å
Li ×2 at 0.6667 0.3333 0.2500
Ga ×2 at 0.3333 0.6667 0.2500
Pd ×2 at 0.0000 0.0000 0.0000
F ×12 at 0.0154 0.3613 0.3635
Volume 100.4 Å³ per formula unit, formation energy -2.467 eV/atom